# Isostructural BaJ2Mo4O16, J = Nd, Sm, Tb and Tm, C2/c (No. 15) (computed, ±0.03 eV per atom)

compound     a (Å)  b (Å)   c (Å)   β (°)  volume per formula unit (Å³)  J–O distance (Å)  energy of formation (eV per formula unit)
BaNd2Mo4O16  5.299  12.735  19.298  91.2   325.5                         2.37              -61.14
BaSm2Mo4O16  5.265  12.655  19.278  91.4   321.0                         2.34              -61.10
BaTb2Mo4O16  5.209  12.540  19.267  91.8   314.5                         2.31              -61.29
BaTm2Mo4O16  5.156  12.413  19.265  92.2   308.0                         2.26              -61.39

---

# BaMg6Mo polymorphs (±1.2 kcal/mol)

1) P2/m, 207.4 Å³ per formula unit, relative energy 0.0 kcal/mol; a = 8.860 Å, b = 4.818 Å, c = 10.107 Å, β = 106.0 °
   Ba: 15 Mg at 3.46–4.04 Å, 2 Mo at 4.49 Å, 3 Ba at 4.82–5.25 Å
   Mg: 6 to 9 Mg at 2.76–3.50 Å, 1 to 2 Mo at 2.77–3.44 Å, 1 to 4 Ba at 3.46–4.04 Å
   Mo: 11 Mg at 2.77–3.44 Å, 2 Ba at 4.49 Å
2) P4/mmm, 195.4 Å³ per formula unit, relative energy 7.2 kcal/mol; a = 6.875 Å, c = 4.133 Å
   Ba: 12 Mg at 3.44–3.51 Å, 2 Ba at 4.13 Å
   Mg: 6 to 8 Mg at 2.87–3.22 Å, 2 Mo at 2.89–3.44 Å, 2 Ba at 3.44–3.51 Å
   Mo: 12 Mg at 2.89–3.44 Å

---

# Relaxed crystal structure (±0.7 kcal/mol per atom)

BaMoO3
Space group Pm-3m (No. 221), 5 atoms in the conventional cell
Cell: a = 4.026 Å
Ba ×1 at 0.0000 0.0000 0.0000
Mo ×1 at 0.5000 0.5000 0.5000
O ×3 at 0.5000 0.0000 0.5000
Volume 65.2 Å³ per formula unit, formation energy -304 kcal/mol
Same arrangement of atoms: HgVO3, BaTiO3, BeNdO3, CsCdF3

---

# BaMgMoO3 polymorphs (±4 kJ/mol)

a) R3m, 84.9 Å³ per formula unit, energy above the lowest 255.9 kJ/mol
   Ba: 9 O at 2.57–3.04 Å
   Mg: 3 O at 1.92 Å
   Mo: 6 O at 2.18–2.28 Å
   O: 1 Mg at 1.92 Å, 2 Mo at 2.18–2.28 Å, 3 Ba at 2.57–3.04 Å

b) Imm2, 79.7 Å³ per formula unit, energy above the lowest 0.0 kJ/mol
   Ba: 8 O at 2.69–2.87 Å
   Mg: 5 O at 2.01–2.13 Å
   Mo: 5 O at 2.13–2.23 Å
   O: 1 Mg at 2.01 Å, 1 Mo at 2.13 Å, 4 Ba at 2.69 Å
   O: 2 Mg at 2.04 Å, 2 Mo at 2.16 Å, 2 Ba at 2.87 Å
   O: 2 Mg at 2.13 Å, 2 Mo at 2.23 Å, 2 Ba at 2.72 Å

---

# Mo2C polymorphs (±1.9 kJ/mol)

A) Fmm2, 36.6 Å³ per formula unit, relative energy 59.8 kJ/mol; a = 2.994 Å, b = 10.142 Å, c = 4.827 Å
   Mo (0.500, 0.638, 0.665): 3 C at 2.15–2.19 Å, 11 Mo at 2.72–3.32 Å
   C (0.500, 0.500, 0.003): 6 Mo at 2.15–2.19 Å
B) P-3m1, 37.2 Å³ per formula unit, relative energy 22.3 kJ/mol; a = 3.042 Å, c = 4.640 Å
   Mo (0.333, 0.667, 0.248): 3 C at 2.11 Å, 12 Mo at 2.90–3.04 Å
   C (0.000, 0.000, 0.500): 6 Mo at 2.11 Å
C) Pbcn, 37.0 Å³ per formula unit, relative energy 0.0 kJ/mol; a = 4.720 Å, b = 6.028 Å, c = 5.196 Å
   Mo (0.746, 0.877, 0.580): 3 C at 2.09–2.12 Å, 12 Mo at 2.87–3.02 Å
   C (0.000, 0.877, 0.250): 6 Mo at 2.09–2.12 Å

---

# Mo12H24C6PN3O40 polymorphs (±60 kJ/mol)

1) R-3, 969.4 Å³ per formula unit, energy above the lowest 0.0 kJ/mol; a = 16.363 Å, c = 25.083 Å
2) P1, 967.7 Å³ per formula unit, energy above the lowest 2.9 kJ/mol; a = 12.608 Å, b = 12.613 Å, c = 12.615 Å, α = 80.7 °, β = 80.8 °, γ = 80.7 °
   Mo: 6 O at 1.68–2.46 Å
   P: 4 O at 1.53 Å
   H: 0 to 1 N at 1.02 Å, 0 to 1 C at 1.08 Å
   C: 3 H at 1.08 Å, 1 N at 1.48 Å
   N: 2 H at 1.02 Å, 2 C at 1.48 Å
   O: 1 to 3 Mo at 1.68–2.46 Å, 0 to 1 P at 1.53 Å